## Relaxed crystal structure (computed, ±3 kJ/mol per atom)

LiAgC2O4
Space group P-1 (No. 2), 16 atoms in the conventional cell
Cell: a = 3.407 Å, b = 5.536 Å, c = 9.702 Å, α = 94.52 °, β = 94.58 °, γ = 95.28 °
Li ×2 at 0.8966 0.4137 0.1323
Ag ×2 at 0.5571 0.8874 0.3373
C ×2 at 0.8874 0.9322 0.0539
C ×2 at 0.0694 0.4345 0.4329
O ×2 at 0.2378 0.9355 0.8517
O ×2 at 0.1542 0.2946 0.9634
O ×2 at 0.9783 0.4619 0.6775
O ×2 at 0.7804 0.7612 0.5553
Volume 90.5 Å³ per formula unit, formation energy -1012 kJ/mol